## Relaxed crystal structure (calculated, ±0.03 eV/atom)

### Li2CoSi2O6
Space group P2_1 (No. 4), 22 atoms in the conventional cell
Cell: a = 5.338 Å, b = 4.663 Å, c = 9.591 Å, β = 94.10 °
Li ×2 at 0.8498 0.7959 0.1658; neighbours 4 O at 1.86–2.08 Å
Li ×2 at 0.6616 0.2959 0.0114; neighbours 4 O at 1.96–2.12 Å
Co ×2 at 0.7475 0.3014 0.3552; neighbours 4 O at 1.88–2.19 Å
Si ×2 at 0.3771 0.7930 0.3239; neighbours 4 O at 1.57–1.70 Å
Si ×2 at 0.1929 0.2952 0.1592; neighbours 4 O at 1.59–1.66 Å
O ×2 at 0.2311 0.7097 0.4539; neighbours 1 Si at 1.57 Å, 1 Co at 1.88 Å
O ×2 at 0.6640 0.7020 0.3166; neighbours 1 Si at 1.60 Å, 1 Li at 1.86 Å, 1 Co at 1.95 Å
O ×2 at 0.3726 0.1431 0.2866; neighbours 2 Si at 1.66 Å, 1 Co at 2.19 Å
O ×2 at 0.2181 0.6480 0.1817; neighbours 2 Si at 1.66–1.70 Å, 2 Li at 2.08–2.12 Å
O ×2 at 0.9045 0.2083 0.1757; neighbours 1 Si at 1.61 Å, 2 Li at 1.95–2.01 Å, 1 Co at 2.02 Å
O ×2 at 0.3022 0.2119 0.0145; neighbours 1 Si at 1.59 Å, 3 Li at 1.90–1.97 Å
Volume 119.1 Å³ per formula unit, formation energy −2.606 eV/atom

* * *

LiCoSiO4
Space group R3 (No. 146), 126 atoms in the conventional cell
Cell: a = 13.615 Å, c = 9.150 Å
Li ×9 at 0.3523 0.8756 0.7533; neighbours 4 O at 1.92–1.96 Å
Li ×9 at 0.6510 0.1272 0.9177; neighbours 4 O at 1.93–1.95 Å
Co ×9 at 0.4556 0.1388 0.0854; neighbours 4 O at 1.83–1.86 Å
Co ×9 at 0.6484 0.1190 0.5854; neighbours 4 O at 1.84–1.87 Å
Si ×9 at 0.2094 0.1961 0.9164; neighbours 4 O at 1.62–1.64 Å
Si ×9 at 0.4551 0.1358 0.7496; neighbours 4 O at 1.62 Å
O ×9 at 0.4335 0.8823 0.5782; neighbours 1 Si at 1.64 Å, 1 Co at 1.83 Å, 1 Li at 1.92 Å
O ×9 at 0.2070 0.1322 0.0683; neighbours 1 Si at 1.63 Å, 1 Co at 1.87 Å, 1 Li at 1.96 Å
O ×9 at 0.3412 0.0109 0.7453; neighbours 1 Si at 1.63 Å, 1 Co at 1.84 Å, 1 Li at 1.92 Å
O ×9 at 0.3229 0.3214 0.9132; neighbours 1 Si at 1.63 Å, 1 Co at 1.84 Å, 1 Li at 1.93 Å
O ×9 at 0.4594 0.2111 0.6093; neighbours 1 Si at 1.62 Å, 1 Co at 1.85 Å, 1 Li at 1.96 Å
O ×9 at 0.4596 0.1992 0.9026; neighbours 1 Si at 1.63 Å, 1 Co at 1.85 Å, 1 Li at 1.94 Å
O ×9 at 0.5640 0.1164 0.7443; neighbours 1 Si at 1.63 Å, 1 Co at 1.84 Å, 1 Li at 1.94 Å
O ×9 at 0.5865 0.1293 0.1067; neighbours 1 Si at 1.62 Å, 1 Co at 1.86 Å, 1 Li at 1.95 Å
Volume 81.6 Å³ per formula unit, formation energy -2.264 eV/atom
Same arrangement of atoms: LiMnPO4, LiFeSiO4, LiCoPO4, LiVBO4

* * *

## Mg6CoSiO8 polymorphs (±2 kcal/mol)

1) Amm2, 152.2 Å³ per formula unit, relative energy 14.2 kcal/mol; a = 8.284 Å, b = 6.111 Å, c = 6.013 Å
   Mg: 6 O at 2.01–2.25 Å
   Co: 6 O at 2.14–2.29 Å
   Si: 4 O at 1.69–1.86 Å
   O: 0 to 1 Si at 1.69–1.86 Å, 4 to 6 Mg at 2.01–2.25 Å, 0 to 2 Co at 2.14–2.29 Å
2) Cm, 153.4 Å³ per formula unit, relative energy 0.0 kcal/mol; a = 5.919 Å, b = 6.185 Å, c = 8.379 Å, β = 90.1 °
   Mg: 6 O at 2.00–2.17 Å
   Co: 6 O at 2.01–2.54 Å
   Si: 3 O at 1.66–1.93 Å
   O: 2 to 6 Mg at 2.00–2.17 Å, 0 to 2 Co at 2.01–2.54 Å, 0 to 1 Si at 1.66–1.93 Å

* * *

## Relaxed crystal structure (±0.7 kcal/mol per atom)

LiCoSiO4
Space group Pna2_1 (No. 33), 28 atoms in the conventional cell
Cell: a = 10.612 Å, b = 6.295 Å, c = 4.965 Å
Li ×4 at 0.3372 0.0172 0.7587; neighbours 4 O at 1.93–2.02 Å
Co ×4 at 0.9138 0.2242 0.2579; neighbours 4 O at 1.83–1.87 Å
Si ×4 at 0.1708 0.0184 0.2638; neighbours 4 O at 1.63–1.64 Å
O ×4 at 0.3138 0.0520 0.1499; neighbours 1 Si at 1.63 Å, 1 Co at 1.84 Å, 1 Li at 1.97 Å
O ×4 at 0.1747 0.9900 0.5893; neighbours 1 Si at 1.63 Å, 1 Co at 1.84 Å, 1 Li at 1.93 Å
O ×4 at 0.8877 0.1960 0.6288; neighbours 1 Si at 1.63 Å, 1 Co at 1.87 Å, 1 Li at 1.99 Å
O ×4 at 0.0843 0.2284 0.1980; neighbours 1 Si at 1.64 Å, 1 Co at 1.83 Å, 1 Li at 2.02 Å
Volume 82.9 Å³ per formula unit, formation energy -359 kcal/mol

* * *

## Relaxed crystal structures (±0.05 eV/atom)

### LiCoSiO4
Space group Pc (No. 7), 14 atoms in the conventional cell
Cell: a = 4.954 Å, b = 5.350 Å, c = 7.865 Å, β = 127.91 °
Li ×2 at 0.2707 0.3407 0.7387; neighbours 4 O at 1.95–2.01 Å
Co ×2 at 0.0182 0.1711 0.9860; neighbours 4 O at 1.83–1.87 Å
Si ×2 at 0.7631 0.6720 0.7398; neighbours 4 O at 1.63 Å
O ×2 at 0.4092 0.6695 0.7122; neighbours 1 Si at 1.63 Å, 1 Co at 1.85 Å, 1 Li at 1.95 Å
O ×2 at 0.6790 0.2154 0.0195; neighbours 1 Si at 1.63 Å, 1 Co at 1.87 Å, 1 Li at 1.98 Å
O ×2 at 0.0471 0.1648 0.4551; neighbours 1 Si at 1.64 Å, 1 Co at 1.83 Å, 1 Li at 2.01 Å
O ×2 at 0.9082 0.6114 0.2703; neighbours 1 Si at 1.63 Å, 1 Co at 1.84 Å, 1 Li at 1.98 Å
Volume 82.2 Å³ per formula unit, formation energy -2.227 eV/atom

### Be13Dy
Space group Fm-3c (No. 226), 112 atoms in the conventional cell
Cell: a = 10.156 Å
Dy ×8 at 0.2500 0.7500 0.7500; neighbours 24 Be at 2.98 Å
Be ×8 at 0.5000 0.5000 0.0000; neighbours 12 Be at 2.14 Å
Be ×96 at 0.6766 0.0000 0.6141; neighbours 10 Be at 2.14–2.32 Å, 2 Dy at 2.98 Å
Volume 131.0 Å³ per formula unit, formation energy -0.196 eV/atom

### LiPt3B
Space group P-62m (No. 189), 15 atoms in the conventional cell
Cell: a = 9.185 Å, c = 2.774 Å
Li ×3 at 0.0000 0.3620 0.0000; neighbours 2 Li at 2.77 Å, 10 Pt at 2.88–2.90 Å
B ×1 at 0.0000 0.0000 0.5000; neighbours 6 Pt at 2.14 Å
B ×2 at 0.6667 0.3333 0.0000; neighbours 6 Pt at 2.13 Å
Pt ×6 at 0.6827 0.1653 0.5000; neighbours 2 B at 2.13 Å, 7 Pt at 2.63–2.81 Å, 4 Li at 2.90 Å
Pt ×3 at 0.0000 0.8224 0.0000; neighbours 2 B at 2.14 Å, 8 Pt at 2.77–2.83 Å, 2 Li at 2.88 Å
Volume 67.6 Å³ per formula unit, formation energy -0.417 eV/atom

* * *

## Co2SiO4 polymorphs (±1.1 kcal/mol)

A) Fd-3m, 66.5 Å³ per formula unit, relative energy 3.9 kcal/mol
   Co: 6 O at 2.09 Å
   Si: 4 O at 1.65 Å
   O: 1 Si at 1.65 Å, 3 Co at 2.09 Å

B) Imma, 68.1 Å³ per formula unit, relative energy 3.6 kcal/mol
   Co: 6 O at 2.05–2.13 Å
   Co: 6 O at 2.04–2.12 Å
   Co: 6 O at 2.07–2.13 Å
   Si: 4 O at 1.63–1.69 Å
   O: 1 Si at 1.63 Å, 3 Co at 2.07–2.13 Å
   O: 1 Si at 1.63 Å, 3 Co at 2.12 Å
   O: 5 Co at 2.04 Å
   O: 2 Si at 1.69 Å, 1 Co at 2.12 Å

C) Pnma, 72.9 Å³ per formula unit, relative energy 0.0 kcal/mol
   Co: 6 O at 2.06–2.21 Å
   Co: 6 O at 2.09–2.15 Å
   Si: 4 O at 1.62–1.65 Å
   O: 1 Si at 1.62 Å, 3 Co at 2.09–2.16 Å
   O: 1 Si at 1.64 Å, 3 Co at 2.06–2.21 Å
   O: 1 Si at 1.65 Å, 3 Co at 2.06–2.09 Å